Crystal structures (calculated, ±1.2 kcal/mol per atom)

### MgLa2In
Space group P4/mmm (No. 123), 4 atoms in the conventional cell
Cell: a = 5.513 Å, c = 3.991 Å
La ×2 at 0.5000 0.0000 0.0000; neighbours 4 Mg at 3.40 Å, 4 In at 3.40 Å, 6 La at 3.90–3.99 Å
Mg ×1 at 0.5000 0.5000 0.5000; neighbours 8 La at 3.40 Å
In ×1 at 0.0000 0.0000 0.5000; neighbours 8 La at 3.40 Å
Volume 121.3 Å³ per formula unit, formation energy -37 kcal/mol

---

### ZrOsP
Space group Pnma (No. 62), 12 atoms in the conventional cell
Cell: a = 6.419 Å, b = 3.882 Å, c = 7.296 Å
Zr ×4 at 0.0209 0.2500 0.8219; neighbours 5 P at 2.74 Å, 6 Os at 2.92–2.99 Å, 6 Zr at 3.25–3.88 Å
P ×4 at 0.7756 0.2500 0.3762; neighbours 4 Os at 2.41–2.46 Å, 5 Zr at 2.74 Å
Os ×4 at 0.1520 0.2500 0.4394; neighbours 4 P at 2.41–2.46 Å, 2 Os at 2.89 Å, 6 Zr at 2.92–2.99 Å
Volume 45.5 Å³ per formula unit, formation energy -69 kcal/mol

---

### Pr4Fe33Al
Space group Cm (No. 8), 76 atoms in the conventional cell
Cell: a = 9.711 Å, b = 8.564 Å, c = 12.952 Å, β = 99.61 °
Pr ×2 at 0.8466 0.5000 0.3271; neighbours 18 Fe at 3.06–3.34 Å, 1 Al at 3.14 Å, 4 Pr at 3.93–4.95 Å
Pr ×2 at 0.8405 0.5000 0.8294; neighbours 19 Fe at 3.06–3.30 Å, 4 Pr at 3.97–4.96 Å
Pr ×2 at 0.1600 0.5000 0.1707; neighbours 19 Fe at 3.06–3.30 Å, 4 Pr at 3.93–4.96 Å
Pr ×2 at 0.1566 0.5000 0.6711; neighbours 19 Fe at 3.04–3.32 Å, 4 Pr at 3.97–4.95 Å
Al ×2 at 0.5955 0.5000 0.4521; neighbours 13 Fe at 2.46–2.75 Å, 1 Pr at 3.14 Å
Fe ×4 at 0.0000 0.7109 0.4998; neighbours 9 Fe at 2.45–2.78 Å, 1 Al at 2.75 Å, 2 Pr at 3.06 Å
Fe ×4 at 1.0000 0.7110 1.0000; neighbours 10 Fe at 2.45–2.75 Å, 2 Pr at 3.07 Å
Fe ×4 at 0.6453 0.6443 0.1444; neighbours 10 Fe at 2.45–2.76 Å, 2 Pr at 3.07 Å
Fe ×4 at 0.1438 0.1443 0.6446; neighbours 9 Fe at 2.45–2.77 Å, 1 Al at 2.75 Å, 2 Pr at 3.06 Å
Fe ×4 at 0.8564 0.1447 0.3555; neighbours 9 Fe at 2.45–2.78 Å, 1 Al at 2.74 Å, 2 Pr at 3.06 Å
Fe ×4 at 0.3549 0.6445 0.8555; neighbours 10 Fe at 2.45–2.76 Å, 2 Pr at 3.06 Å
Fe ×2 at 0.5011 0.5000 0.2495; neighbours 9 Fe at 2.45–2.63 Å, 1 Al at 2.63 Å, 2 Pr at 3.30–3.34 Å
Fe ×2 at 0.4991 0.5000 0.7504; neighbours 10 Fe at 2.45–2.62 Å, 2 Pr at 3.30 Å
Fe ×4 at 0.7503 0.2501 0.5000; neighbours 9 Fe at 2.45–2.61 Å, 1 Al at 2.63 Å, 2 Pr at 3.32–3.34 Å
Fe ×4 at 0.2499 0.7499 1.0000; neighbours 10 Fe at 2.45–2.63 Å, 2 Pr at 3.30 Å
Fe ×2 at 0.1585 0.5000 0.4236; neighbours 9 Fe at 2.46–2.67 Å, 3 Pr at 3.08–3.28 Å
Fe ×2 at 0.1573 0.5000 0.9233; neighbours 9 Fe at 2.47–2.66 Å, 3 Pr at 3.11–3.27 Å
Fe ×4 at 0.9066 0.7525 0.1708; neighbours 9 Fe at 2.46–2.67 Å, 3 Pr at 3.08–3.28 Å
Fe ×4 at 0.9043 0.7521 0.6714; neighbours 9 Fe at 2.46–2.66 Å, 3 Pr at 3.11–3.27 Å
Fe ×2 at 0.8428 0.5000 0.0764; neighbours 9 Fe at 2.47–2.66 Å, 3 Pr at 3.12–3.24 Å
Fe ×2 at 0.8422 0.5000 0.5774; neighbours 8 Fe at 2.47–2.67 Å, 1 Al at 2.66 Å, 3 Pr at 3.09–3.27 Å
Fe ×4 at 0.0952 0.2484 0.3285; neighbours 8 Fe at 2.47–2.67 Å, 1 Al at 2.66 Å, 3 Pr at 3.11–3.24 Å
Fe ×4 at 0.0936 0.2477 0.8290; neighbours 9 Fe at 2.46–2.67 Å, 3 Pr at 3.11–3.27 Å
Fe ×2 at 0.5958 0.5000 0.9521; neighbours 13 Fe at 2.40–2.76 Å, 1 Pr at 3.07 Å
Fe ×2 at 0.4041 0.5000 0.0475; neighbours 13 Fe at 2.40–2.76 Å, 1 Pr at 3.07 Å
Fe ×2 at 0.4000 0.5000 0.5506; neighbours 1 Al at 2.46 Å, 12 Fe at 2.61–2.78 Å, 1 Pr at 3.04 Å
Volume 531.1 Å³ per formula unit, formation energy 23 kcal/mol

---

### LiMn7O9F3
Space group P1 (No. 1), 20 atoms in the conventional cell
Cell: a = 5.885 Å, b = 5.916 Å, c = 6.001 Å, α = 92.22 °, β = 92.41 °, γ = 91.17 °
Li ×1 at 0.4721 0.4688 0.4657; neighbours 3 F at 2.00–2.06 Å, 3 O at 2.03–2.07 Å
Mn ×1 at 0.9204 0.2372 0.4577; neighbours 5 O at 1.88–2.25 Å, 1 F at 2.30 Å
Mn ×1 at 0.5625 0.0625 0.7446; neighbours 2 F at 2.04–2.13 Å, 4 O at 2.06–2.25 Å
Mn ×1 at 0.7616 0.5866 0.0585; neighbours 4 O at 1.89–2.03 Å, 2 F at 2.06–2.14 Å
Mn ×1 at 0.0115 0.0206 0.0159; neighbours 6 O at 1.87–1.98 Å
Mn ×1 at 0.2427 0.4480 0.9189; neighbours 5 O at 1.91–2.37 Å, 1 F at 2.31 Å
Mn ×1 at 0.4495 0.9250 0.2346; neighbours 5 O at 1.87–2.22 Å, 1 F at 2.37 Å
Mn ×1 at 0.0592 0.7538 0.5714; neighbours 2 F at 2.02–2.10 Å, 4 O at 2.10–2.17 Å
O ×1 at 0.9123 0.0499 0.7103; neighbours 4 Mn at 1.91–2.13 Å
O ×1 at 0.9385 0.3109 0.1266; neighbours 4 Mn at 1.88–2.37 Å
O ×1 at 0.5980 0.1564 0.4103; neighbours 3 Mn at 1.87–2.12 Å, 1 Li at 2.03 Å
O ×1 at 0.3040 0.1255 0.9593; neighbours 4 Mn at 1.87–2.22 Å
O ×1 at 0.4335 0.5924 0.1494; neighbours 3 Mn at 1.91–2.03 Å, 1 Li at 2.07 Å
O ×1 at 0.7055 0.9003 0.0507; neighbours 4 Mn at 1.89–2.25 Å
O ×1 at 0.1600 0.4090 0.6029; neighbours 3 Mn at 1.88–2.15 Å, 1 Li at 2.07 Å
O ×1 at 0.0388 0.6980 0.9254; neighbours 4 Mn at 1.92–2.17 Å
O ×1 at 0.1265 0.9602 0.3039; neighbours 4 Mn at 1.88–2.25 Å
F ×1 at 0.7847 0.5961 0.4152; neighbours 1 Li at 2.01 Å, 3 Mn at 2.02–2.30 Å
F ×1 at 0.6035 0.4205 0.7842; neighbours 3 Mn at 2.06–2.31 Å, 1 Li at 2.06 Å
F ×1 at 0.4152 0.7784 0.5945; neighbours 1 Li at 2.00 Å, 3 Mn at 2.04–2.37 Å
Volume 208.5 Å³ per formula unit, formation energy -1008 kcal/mol